## Lowest-energy products of mixtures of solids, 0 K (computed)

IrI3 + Pr ⟶ Ir + PrI3   -126 ± 2 kcal/mol
As2S3 + Dy2S3: no products of lower energy found
SrTe + ZrTe2: no products of lower energy found
3 SnCl4 + 4 Y ⟶ 3 Sn + 4 YCl3   -581 ± 9 kcal/mol
EuBr2 + Hf: no products of lower energy found
Rh2Se3 + 2 Lu ⟶ 2 Rh + Lu2Se3   -186 ± 6 kcal/mol
Li2Se + Rh2Se3: no products of lower energy found
5 Nd2Se3 + 4 PdSe2 ⟶ Nd10Se19 + 4 PdSe   -33 ± 30 kcal/mol
PrBr3 + Hf: no products of lower energy found
4 BF3 + 3 In ⟶ B + 3 InBF4   -16 ± 9 kcal/mol

---

## QIrIn2, Q = La, Ce, Pr, Nd and Sm, space group Cmcm (No. 63) (±5 kJ/mol per atom)

compound	a (Å)	b (Å)	c (Å)	volume per formula unit (Å³)	Q–Ir distance (Å)	energy of formation (kJ/mol)
LaIrIn2	4.439	10.411	7.829	90.5	2.94	-250
CeIrIn2	4.401	10.198	7.811	87.6	2.89	-261
PrIrIn2	4.388	10.233	7.837	88.0	2.92	-259
NdIrIn2	4.367	10.204	7.838	87.3	2.92	-259
SmIrIn2	4.328	10.194	7.825	86.3	2.93	-259

---

## L4IrIn, L = Gd, Tb, Dy, Ho and Er, space group F-43m (No. 216) (±0.05 eV per atom)

compound  a (Å)   volume per formula unit (Å³)  L–Ir distance (Å)  energy of formation (eV per formula unit)
Gd4IrIn   13.688  160.3                         2.82               -3.36
Tb4IrIn   13.589  156.8                         2.79               -3.52
Dy4IrIn   13.516  154.3                         2.78               -3.62
Ho4IrIn   13.464  152.6                         2.77               -3.68
Er4IrIn   13.423  151.1                         2.76               -3.70

---

## Crystal structures (±0.05 eV/atom)

### LiIrIn
Space group P-6m2 (No. 187), 3 atoms in the conventional cell
Cell: a = 4.272 Å, c = 2.866 Å
Li ×1 at 0.0000 0.0000 0.5000; neighbours 3 Ir at 2.47 Å, 6 In at 2.85 Å, 2 Li at 2.87 Å
In ×1 at 0.3333 0.6667 0.0000; neighbours 6 Li at 2.85 Å, 6 Ir at 2.85 Å, 2 In at 2.87 Å
Ir ×1 at 0.6667 0.3333 0.5000; neighbours 3 Li at 2.47 Å, 6 In at 2.85 Å, 2 Ir at 2.87 Å
Volume 45.3 Å³ per formula unit, formation energy -0.161 eV/atom

### Rh2CdTl
Space group Fm-3m (No. 225), 16 atoms in the conventional cell
Cell: a = 6.398 Å
Tl ×4 at 0.0000 0.0000 0.0000; neighbours 8 Rh at 2.77 Å, 6 Cd at 3.20 Å
Cd ×4 at 0.5000 0.0000 0.0000; neighbours 8 Rh at 2.77 Å, 6 Tl at 3.20 Å
Rh ×8 at 0.7500 0.2500 0.7500; neighbours 4 Tl at 2.77 Å, 4 Cd at 2.77 Å, 6 Rh at 3.20 Å
Volume 65.5 Å³ per formula unit, formation energy -0.168 eV/atom

### Li7FeO4F2
Space group P1 (No. 1), 28 atoms in the conventional cell
Cell: a = 5.569 Å, b = 5.679 Å, c = 9.906 Å, α = 96.97 °, β = 100.33 °, γ = 116.45 °
Li ×1 at 0.9220 0.8575 0.1588; neighbours 2 F at 1.86–1.96 Å, 2 O at 1.93–1.99 Å
Li ×1 at 0.1357 0.6344 0.8637; neighbours 1 F at 1.81 Å, 3 O at 1.91–2.08 Å
Li ×1 at 0.4835 0.0279 0.2597; neighbours 2 O at 1.88–2.23 Å, 2 F at 1.88–1.93 Å
Li ×1 at 0.6005 0.5268 0.2654; neighbours 2 F at 1.84–1.86 Å, 2 O at 1.88–1.91 Å
Li ×1 at 0.1696 0.1518 0.4172; neighbours 1 F at 1.80 Å, 2 O at 1.91 Å
Li ×1 at 0.3053 0.6246 0.0843; neighbours 1 F at 1.89 Å, 3 O at 1.92–2.10 Å
Li ×1 at 0.3901 0.3935 0.6944; neighbours 1 F at 1.87 Å, 3 O at 1.92–2.03 Å
Li ×1 at 0.7946 0.2868 0.0702; neighbours 1 F at 1.80 Å, 2 O at 1.81–1.92 Å
Li ×1 at 0.5048 0.6404 0.4777; neighbours 3 O at 1.87–2.02 Å, 1 F at 2.01 Å
Li ×1 at 0.7403 0.6390 0.9157; neighbours 1 F at 1.82 Å, 3 O at 1.96–2.26 Å
Li ×1 at 0.3347 0.7962 0.6623; neighbours 1 F at 1.90 Å, 3 O at 1.91–1.99 Å
Li ×1 at 0.0425 0.5124 0.3503; neighbours 3 F at 1.83–1.97 Å, 1 O at 1.92 Å
Li ×1 at 0.9179 0.8819 0.6976; neighbours 3 O at 1.83–1.89 Å
Li ×1 at 0.6972 0.1822 0.7919; neighbours 4 O at 1.90–2.02 Å
Fe ×1 at 0.2653 0.1819 0.9583; neighbours 4 O at 1.86–1.92 Å
Fe ×1 at 0.7900 0.3078 0.5577; neighbours 4 O at 1.85–1.91 Å
O ×1 at 0.3025 0.0882 0.7781; neighbours 1 Fe at 1.87 Å, 4 Li at 1.88–1.99 Å
O ×1 at 0.5988 0.4927 0.0712; neighbours 5 Li at 1.91–2.10 Å, 1 Fe at 1.92 Å
O ×1 at 0.1529 0.4400 0.5291; neighbours 1 Fe at 1.91 Å, 5 Li at 1.91–2.03 Å
O ×1 at 0.0091 0.3102 0.9494; neighbours 4 Li at 1.81–2.01 Å, 1 Fe at 1.86 Å
O ×1 at 0.1832 0.8901 0.0478; neighbours 1 Fe at 1.89 Å, 5 Li at 1.93–2.26 Å
O ×1 at 0.5452 0.3165 0.4015; neighbours 4 Li at 1.88–2.02 Å, 1 Fe at 1.89 Å
O ×1 at 0.8013 0.5263 0.7218; neighbours 5 Li at 1.89–2.08 Å, 1 Fe at 1.89 Å
O ×1 at 0.6692 0.9757 0.6055; neighbours 4 Li at 1.83–2.00 Å, 1 Fe at 1.85 Å
F ×1 at 0.9694 0.7944 0.3395; neighbours 4 Li at 1.80–1.86 Å
F ×1 at 0.3686 0.6723 0.2825; neighbours 5 Li at 1.84–2.01 Å
F ×1 at 0.4623 0.6976 0.8266; neighbours 4 Li at 1.81–1.90 Å
F ×1 at 0.8438 0.1511 0.2220; neighbours 4 Li at 1.80–1.97 Å
Volume 134.3 Å³ per formula unit, formation energy -2.310 eV/atom

### MnH2SO5
Space group C2/c (No. 15), 36 atoms in the conventional cell
Cell: a = 6.936 Å, b = 7.805 Å, c = 7.744 Å, β = 115.84 °
Mn ×4 at 0.7500 0.2500 0.5000; neighbours 6 O at 2.12–2.26 Å
H ×8 at 0.5882 0.4678 0.2099; neighbours 1 O at 0.98 Å
S ×4 at 0.5000 0.9076 0.2500; neighbours 4 O at 1.46–1.48 Å
O ×4 at 0.0000 0.8944 0.2500; neighbours 2 H at 0.98 Å, 2 Mn at 2.26 Å
O ×8 at 0.5185 0.8005 0.1029; neighbours 1 S at 1.46 Å, 1 Mn at 2.12 Å
O ×8 at 0.6921 0.0186 0.3377; neighbours 1 S at 1.48 Å, 1 Mn at 2.14 Å
Volume 94.3 Å³ per formula unit, formation energy -1.653 eV/atom

### Li3BiS3
Space group P2_1/c (No. 14), 28 atoms in the conventional cell
Cell: a = 4.001 Å, b = 12.025 Å, c = 11.998 Å, β = 103.90 °
Li ×4 at 0.1526 0.4579 0.1172; neighbours 4 S at 2.39–2.54 Å
Li ×4 at 0.2130 0.9607 0.1038; neighbours 4 S at 2.43–2.56 Å
Li ×4 at 0.5180 0.2224 0.5238; neighbours 4 S at 2.40–2.48 Å
Bi ×4 at 0.8898 0.7027 0.2543; neighbours 4 S at 2.55–3.37 Å
S ×4 at 0.0577 0.6500 0.0687; neighbours 4 Li at 2.39–2.54 Å, 1 Bi at 2.55 Å
S ×4 at 0.3047 0.5886 0.4067; neighbours 4 Li at 2.47–2.56 Å, 1 Bi at 2.55 Å
S ×4 at 0.2695 0.8787 0.2922; neighbours 4 Li at 2.41–2.50 Å, 2 Bi at 2.58–3.37 Å
Volume 140.1 Å³ per formula unit, formation energy -1.032 eV/atom

### YHoZn2
Space group Fm-3m (No. 225), 16 atoms in the conventional cell
Cell: a = 7.086 Å
Y ×4 at 0.5000 0.5000 0.0000; neighbours 8 Zn at 3.07 Å, 6 Ho at 3.54 Å
Ho ×4 at 0.5000 0.0000 0.0000; neighbours 8 Zn at 3.07 Å, 6 Y at 3.54 Å
Zn ×8 at 0.2500 0.7500 0.7500; neighbours 4 Y at 3.07 Å, 4 Ho at 3.07 Å
Volume 88.9 Å³ per formula unit, formation energy -0.368 eV/atom

---

## Polymorphs of Li2IrIn (±3 kJ/mol)

1) Fm-3m, 55.0 Å³ per formula unit, relative energy 37.5 kJ/mol
   Li: 4 Ir at 2.61 Å, 4 In at 2.61 Å, 6 Li at 3.02 Å
   In: 8 Li at 2.61 Å, 6 Ir at 3.02 Å
   Ir: 8 Li at 2.61 Å, 6 In at 3.02 Å

2) F-43m, 60.3 Å³ per formula unit, relative energy 0.0 kJ/mol
   Li: 4 Li at 2.70 Å, 4 In at 2.70 Å, 6 Ir at 3.11 Å
   Li: 4 Ir at 2.70 Å, 4 Li at 2.70 Å, 6 In at 3.11 Å
   In: 10 Li at 2.70–3.11 Å, 4 Ir at 2.70 Å
   Ir: 4 In at 2.70 Å, 10 Li at 2.70–3.11 Å

---

## Crystal structure (±1.2 kcal/mol per atom)

BaIr2In9
Space group P6/mmm (No. 191), 12 atoms in the conventional cell
Cell: a = 8.822 Å, c = 4.248 Å
Ba ×1; neighbours 18 In at 3.80–4.41 Å, 2 Ba at 4.25 Å
In ×6; neighbours 2 Ir at 2.88 Å, 8 In at 3.13–3.36 Å, 2 Ba at 3.80 Å
In ×3; neighbours 2 Ir at 2.55 Å, 8 In at 3.13 Å, 2 Ba at 4.41 Å
Ir ×2; neighbours 9 In at 2.55–2.88 Å
Volume 286.3 Å³ per formula unit, formation energy -101 kcal/mol
Same arrangement of atoms: SrNi2Al9, BaFe2Al9, BaNi2Al9, SrCo2Al9

---

## Polymorphs of KIr4O8 (±2 kcal/mol)

1) C2/m, 157.6 Å³ per formula unit, energy above the lowest 7.9 kcal/mol
   K: 8 O at 2.59–3.34 Å
   Ir: 6 O at 1.94–2.04 Å
   Ir: 6 O at 1.98–2.04 Å
   O: 3 Ir at 2.02–2.04 Å, 1 K at 2.60 Å
   O: 3 Ir at 1.94–1.98 Å
   O: 3 Ir at 1.98–2.01 Å, 2 K at 3.34 Å
   O: 3 Ir at 2.03 Å, 1 K at 2.59 Å
2) I4/m, 155.4 Å³ per formula unit, energy above the lowest 0.0 kcal/mol
   K: 12 O at 2.93–3.41 Å
   Ir: 6 O at 1.94–2.05 Å
   O: 3 Ir at 1.94–1.98 Å, 1 K at 3.41 Å
   O: 3 Ir at 2.04–2.05 Å, 2 K at 2.93 Å

---

## Polymorphs of K3Ir (±0.6 kcal/mol)

a) P6_3/mmc, 138.0 Å³ per formula unit, relative energy 1.1 kcal/mol; a = 7.586 Å, c = 5.539 Å
   K (0.373, 0.186, 0.750): 12 K at 3.35–4.99 Å, 4 Ir at 3.38–3.80 Å
   Ir (0.667, 0.333, 0.250): 12 K at 3.38–3.80 Å
b) Fm-3m, 120.4 Å³ per formula unit, relative energy 0.0 kcal/mol; a = 7.838 Å
   K (0.250, 0.750, 0.750): 10 K at 3.39–3.92 Å, 4 Ir at 3.39 Å
   K (0.000, 0.000, 0.000): 8 K at 3.39 Å, 6 Ir at 3.92 Å
   Ir (0.000, 0.500, 0.000): 14 K at 3.39–3.92 Å

---

## Crystal structure (±0.05 eV/atom)

KIr2P2
Space group I4/mmm (No. 139), 10 atoms in the conventional cell
Cell: a = 3.907 Å, c = 12.876 Å
K ×2 at 0.0000 0.0000 0.0000; neighbours 8 P at 3.37 Å, 8 Ir at 3.77 Å, 4 K at 3.91 Å
P ×4 at 0.5000 0.5000 0.8504; neighbours 4 Ir at 2.34 Å, 4 K at 3.37 Å
Ir ×4 at 0.5000 0.0000 0.7500; neighbours 4 P at 2.34 Å, 4 Ir at 2.76 Å, 4 K at 3.77 Å
Volume 98.3 Å³ per formula unit, formation energy -0.559 eV/atom
Same arrangement of atoms: KRh2P2

---

## Polymorphs of Ba2LaIrO6 (±6 kJ/mol)

A) C2/m, 155.3 Å³ per formula unit, energy above the lowest 0.0 kJ/mol
   Ba: 12 O at 2.76–3.34 Å
   La: 6 O at 2.33 Å
   Ir: 6 O at 1.95 Å
   O: 1 Ir at 1.97 Å, 1 La at 2.33 Å, 4 Ba at 2.83–3.23 Å
   O: 1 Ir at 1.95 Å, 1 La at 2.34 Å, 4 Ba at 2.76–3.34 Å
B) Fm-3m, 156.1 Å³ per formula unit, energy above the lowest 4.7 kJ/mol
   Ba: 12 O at 3.03 Å
   La: 6 O at 2.32 Å
   Ir: 6 O at 1.95 Å
   O: 1 Ir at 1.95 Å, 1 La at 2.32 Å, 4 Ba at 3.03 Å
C) R-3, 155.3 Å³ per formula unit, energy above the lowest 0.1 kJ/mol
   Ba: 12 O at 2.78–3.30 Å
   La: 6 O at 2.34 Å
   Ir: 6 O at 1.96 Å
   O: 1 Ir at 1.96 Å, 1 La at 2.34 Å, 4 Ba at 2.78–3.30 Å